Mixtures of solids and their lowest-energy products at 0 K (calculated)

MoTe2 + Bi2Te3: no products of lower energy found

Yb2S3 + US3: no products of lower energy found